Lowest-energy products of mixtures of solids, 0 K (calculated)

RuCl3 + Ga = Ru + GaCl3   -265 ± 10 kJ/mol
WSe2 + 2 Cd = W + 2 CdSe   -107 ± 18 kJ/mol
GdBr3 + PaBr5: no products of lower energy found
MnBr2 + Cu: no products of lower energy found
14 NiS + 7 W = 2 Ni3S2 + 2 WNi4 + 5 WS2   -544 ± 120 kJ/mol
PbSe + PtSe2: no products of lower energy found
2 CoBr2 + Th = 2 Co + ThBr4   -541 ± 13 kJ/mol
CaCl2 + PrCl3: no products of lower energy found